## Q2P4O13 in C2/c (No. 15): Q = La, Gd, Dy, Ho, Er, Tm and Lu (calculated, ±0.7 kcal/mol per atom)

compound  a (Å)   b (Å)  c (Å)   β (°)  Q–O distance (Å)  energy of formation (kcal/mol)
La2P4O13  12.073  6.985  13.326  105.6  2.35              -1320
Gd2P4O13  11.805  6.769  12.960  106.4  2.25              -1310
Dy2P4O13  11.756  6.737  12.869  106.5  2.21              -1316
Ho2P4O13  11.731  6.716  12.832  106.6  2.20              -1317
Er2P4O13  11.706  6.698  12.798  106.7  2.19              -1318
Tm2P4O13  11.692  6.682  12.763  106.9  2.18              -1314
Lu2P4O13  11.665  6.644  12.700  107.1  2.17              -1308


## Q2Ru2O7 in Fd-3m (No. 227): Q = Nd, Sm, Tb and Er (±0.03 eV per atom)

compound  a (Å)   volume per formula unit (Å³)  Q–O distance (Å)  formation energy (eV per formula unit)
Nd2Ru2O7  10.287  136.1                         2.23              -25.64
Sm2Ru2O7  10.220  133.4                         2.21              -25.77
Tb2Ru2O7  10.138  130.2                         2.19              -26.19
Er2Ru2O7  10.068  127.6                         2.18              -26.40